# Average Na voltages between lowest structures, 0 K (calculated, machine-learned potential, ±0.15 V)

| composition without Na | step | Na per unit of it | voltage against Na metal (V) |
| --- | --- | --- | --- |
| Mn2C4SO16 | Na4Mn2C4SO16 to Na6Mn2C4SO16 | 4 to 6 | 4.04 |

---

# Average Na voltages between lowest structures, 0 K (±0.13 V)

composition without Na  step                 Na per unit of it  voltage against Na metal (V)
CuS                     CuS to NaCu4S4       0 to 0.25          2.13
CuS                     NaCu4S4 to Na3Cu4S4  0.25 to 0.75       1.99
Cu3VS4                  Cu3VS4 to Na2Cu3VS4  0 to 2             1.40